Crystal structures (computed, machine-learned potential, ±0.03 eV/atom)

Li4Ni3Cr3Sb2O16
Space group P1 (No. 1), 28 atoms in the conventional cell
Cell: a = 5.787 Å, b = 5.799 Å, c = 9.455 Å, α = 90.39 °, β = 91.04 °, γ = 119.63 °
Li ×1 at 0.3388 0.6805 0.1009; neighbours 4 O at 1.92–1.95 Å
Li ×1 at 0.0093 0.0011 0.0112; neighbours 4 O at 1.80–1.99 Å
Li ×1 at 0.9987 0.9942 0.5086; neighbours 4 O at 1.79–1.95 Å
Li ×1 at 0.6558 0.3303 0.5979; neighbours 4 O at 1.91–2.00 Å
Cr ×1 at 0.1599 0.8119 0.7805; neighbours 6 O at 1.83–2.08 Å
Cr ×1 at 0.6595 0.8298 0.7865; neighbours 6 O at 1.93–2.02 Å
Cr ×1 at 0.8167 0.6553 0.2800; neighbours 6 O at 1.84–2.05 Å
Ni ×1 at 0.1728 0.3417 0.7894; neighbours 6 O at 1.98–2.09 Å
Ni ×1 at 0.3428 0.1701 0.2878; neighbours 6 O at 1.99–2.12 Å
Ni ×1 at 0.8371 0.1762 0.2882; neighbours 6 O at 1.86–2.13 Å
Sb ×1 at 0.3270 0.6596 0.5087; neighbours 6 O at 1.95–2.07 Å
Sb ×1 at 0.6707 0.3271 0.0109; neighbours 6 O at 1.95–2.06 Å
O ×1 at 0.1581 0.8270 0.4029; neighbours 1 Li at 1.92 Å, 1 Sb at 1.95 Å, 1 Cr at 2.05 Å, 1 Ni at 2.06 Å
O ×1 at 0.4735 0.9610 0.6572; neighbours 1 Li at 1.95 Å, 2 Cr at 1.98–2.00 Å, 1 Sb at 2.05 Å
O ×1 at 0.3376 0.6942 0.8945; neighbours 2 Cr at 1.83–1.94 Å, 1 Li at 1.95 Å, 1 Ni at 2.02 Å
O ×1 at 0.0009 0.9850 0.6977; neighbours 1 Li at 1.79 Å, 2 Cr at 1.83–1.93 Å, 1 Ni at 1.98 Å
O ×1 at 0.9798 0.9876 0.2004; neighbours 1 Li at 1.80 Å, 1 Cr at 1.85 Å, 2 Ni at 1.86–1.99 Å
O ×1 at 0.6594 0.8191 0.4049; neighbours 1 Li at 1.95 Å, 1 Sb at 1.96 Å, 1 Cr at 2.00 Å, 1 Ni at 2.13 Å
O ×1 at 0.0276 0.5282 0.6542; neighbours 1 Cr at 1.85 Å, 1 Li at 1.93 Å, 1 Sb at 2.07 Å, 1 Ni at 2.09 Å
O ×1 at 0.4812 0.5213 0.6543; neighbours 1 Li at 1.91 Å, 1 Cr at 1.98 Å, 1 Sb at 2.00 Å, 1 Ni at 2.04 Å
O ×1 at 0.8334 0.6615 0.9000; neighbours 1 Li at 1.99 Å, 1 Sb at 2.00 Å, 2 Cr at 2.02 Å
O ×1 at 0.1518 0.3180 0.4076; neighbours 1 Li at 1.91 Å, 2 Ni at 1.92–2.05 Å, 1 Sb at 1.95 Å
O ×1 at 0.5290 0.4971 0.1516; neighbours 1 Cr at 1.87 Å, 1 Li at 1.93 Å, 1 Sb at 2.06 Å, 1 Ni at 2.12 Å
O ×1 at 0.9725 0.5047 0.1533; neighbours 1 Li at 1.92 Å, 1 Cr at 1.95 Å, 1 Sb at 2.01 Å, 1 Ni at 2.11 Å
O ×1 at 0.6993 0.3576 0.3887; neighbours 1 Cr at 1.84 Å, 2 Ni at 1.87–2.01 Å, 1 Li at 2.00 Å
O ×1 at 0.3308 0.1545 0.9074; neighbours 1 Li at 1.91 Å, 1 Sb at 1.95 Å, 1 Ni at 2.05 Å, 1 Cr at 2.08 Å
O ×1 at 0.5381 0.0456 0.1598; neighbours 2 Ni at 1.91–2.03 Å, 1 Li at 1.92 Å, 1 Sb at 2.02 Å
O ×1 at 0.8379 0.1600 0.9071; neighbours 1 Li at 1.92 Å, 1 Sb at 1.95 Å, 1 Cr at 2.00 Å, 1 Ni at 2.04 Å
Volume 275.7 Å³ per formula unit, formation energy -1.889 eV/atom

---

Li4Ni3Cr3Sn2O16
Space group P1 (No. 1), 28 atoms in the conventional cell
Cell: a = 5.751 Å, b = 5.787 Å, c = 9.486 Å, α = 90.24 °, β = 90.20 °, γ = 119.66 °
Li ×1 at 0.6646 0.3179 0.8920; neighbours 4 O at 1.89–2.02 Å
Li ×1 at 0.0016 0.0006 0.9954; neighbours 4 O at 1.78–1.93 Å
Li ×1 at 0.9956 0.0121 0.4922; neighbours 4 O at 1.78–1.90 Å
Li ×1 at 0.3355 0.6673 0.3967; neighbours 4 O at 1.90–2.06 Å
Cr ×1 at 0.3461 0.1652 0.2165; neighbours 6 O at 1.87–2.00 Å
Cr ×1 at 0.8375 0.6569 0.2165; neighbours 6 O at 1.85–1.99 Å
Cr ×1 at 0.1697 0.8341 0.7160; neighbours 6 O at 1.95–1.99 Å
Ni ×1 at 0.8271 0.1697 0.2122; neighbours 6 O at 2.00–2.06 Å
Ni ×1 at 0.1671 0.3397 0.7147; neighbours 6 O at 1.87–1.92 Å
Ni ×1 at 0.6616 0.8305 0.7151; neighbours 6 O at 1.89–2.08 Å
Sn ×1 at 0.6665 0.3461 0.4957; neighbours 6 O at 2.01–2.12 Å
Sn ×1 at 0.3396 0.6531 0.9919; neighbours 6 O at 2.00–2.15 Å
O ×1 at 0.3143 0.1661 0.6031; neighbours 1 Li at 1.90 Å, 1 Ni at 1.92 Å, 1 Cr at 1.99 Å, 1 Sn at 2.04 Å
O ×1 at 0.5163 0.4859 0.3362; neighbours 1 Li at 1.90 Å, 2 Cr at 1.97 Å, 1 Sn at 2.09 Å
O ×1 at 0.6504 0.3472 0.1035; neighbours 2 Cr at 1.88–1.89 Å, 1 Li at 2.02 Å, 1 Ni at 2.05 Å
O ×1 at 0.0085 0.9918 0.3050; neighbours 1 Li at 1.78 Å, 2 Cr at 1.88 Å, 1 Ni at 2.00 Å
O ×1 at 0.9967 0.0117 0.8077; neighbours 1 Li at 1.78 Å, 2 Ni at 1.88 Å, 1 Cr at 1.95 Å
O ×1 at 0.8392 0.6964 0.6002; neighbours 1 Li at 1.90 Å, 1 Ni at 1.90 Å, 1 Cr at 1.98 Å, 1 Sn at 2.01 Å
O ×1 at 0.5021 0.0357 0.3433; neighbours 1 Cr at 1.87 Å, 1 Li at 1.93 Å, 1 Ni at 2.06 Å, 1 Sn at 2.12 Å
O ×1 at 0.9688 0.5019 0.3396; neighbours 1 Cr at 1.85 Å, 1 Li at 1.91 Å, 1 Ni at 2.06 Å, 1 Sn at 2.12 Å
O ×1 at 0.1664 0.8329 0.0992; neighbours 1 Li at 1.93 Å, 2 Cr at 1.99 Å, 1 Sn at 2.03 Å
O ×1 at 0.8518 0.1804 0.5995; neighbours 1 Li at 1.86 Å, 2 Ni at 1.91–2.08 Å, 1 Sn at 2.01 Å
O ×1 at 0.0329 0.5096 0.8321; neighbours 1 Ni at 1.88 Å, 1 Li at 1.93 Å, 1 Cr at 1.98 Å, 1 Sn at 2.15 Å
O ×1 at 0.4883 0.9566 0.8365; neighbours 1 Li at 1.89 Å, 1 Ni at 1.89 Å, 1 Cr at 1.96 Å, 1 Sn at 2.13 Å
O ×1 at 0.3344 0.6581 0.6137; neighbours 2 Ni at 1.87–1.89 Å, 1 Cr at 1.96 Å, 1 Li at 2.06 Å
O ×1 at 0.1663 0.3130 0.1015; neighbours 1 Li at 1.86 Å, 1 Cr at 1.97 Å, 1 Ni at 2.00 Å, 1 Sn at 2.01 Å
O ×1 at 0.4673 0.4891 0.8335; neighbours 2 Ni at 1.87–2.06 Å, 1 Li at 1.92 Å, 1 Sn at 2.09 Å
O ×1 at 0.6854 0.8287 0.0986; neighbours 1 Li at 1.87 Å, 1 Cr at 1.97 Å, 1 Sn at 2.00 Å, 1 Ni at 2.03 Å
Volume 274.3 Å³ per formula unit, formation energy -1.868 eV/atom

---

Li4Ni3Cr3Te2O16
Space group P1 (No. 1), 28 atoms in the conventional cell
Cell: a = 5.808 Å, b = 5.820 Å, c = 9.458 Å, α = 90.63 °, β = 90.37 °, γ = 119.82 °
Li ×1 at 0.6589 0.3275 0.9085; neighbours 4 O at 1.88–1.96 Å
Li ×1 at 0.9959 0.9894 0.9860; neighbours 4 O at 1.77–2.05 Å
Li ×1 at 0.0006 0.9974 0.4883; neighbours 4 O at 1.76–2.00 Å
Li ×1 at 0.3318 0.6666 0.4099; neighbours 4 O at 1.91–1.99 Å
Cr ×1 at 0.8299 0.1738 0.2123; neighbours 6 O at 1.90–2.06 Å
Cr ×1 at 0.3430 0.1741 0.2135; neighbours 6 O at 1.90–2.06 Å
Cr ×1 at 0.1733 0.3415 0.7137; neighbours 6 O at 1.90–2.06 Å
Ni ×1 at 0.8296 0.6611 0.2130; neighbours 6 O at 1.95–2.11 Å
Ni ×1 at 0.6602 0.8308 0.7134; neighbours 6 O at 1.95–2.10 Å
Ni ×1 at 0.1702 0.8280 0.7117; neighbours 6 O at 1.85–2.12 Å
Te ×1 at 0.6744 0.3392 0.4856; neighbours 6 O at 1.91–1.99 Å
Te ×1 at 0.3320 0.6698 0.9837; neighbours 6 O at 1.91–1.96 Å
O ×1 at 0.8349 0.1749 0.5907; neighbours 1 Te at 1.92 Å, 1 Li at 1.98 Å, 1 Cr at 2.05 Å, 1 Ni at 2.10 Å
O ×1 at 0.5210 0.0395 0.3460; neighbours 1 Li at 1.99 Å, 1 Te at 1.99 Å, 2 Cr at 2.02 Å
O ×1 at 0.6603 0.3254 0.1068; neighbours 1 Li at 1.88 Å, 2 Cr at 1.90 Å, 1 Ni at 1.96 Å
O ×1 at 0.0061 0.0114 0.3028; neighbours 1 Li at 1.76 Å, 2 Cr at 1.91 Å, 1 Ni at 1.95 Å
O ×1 at 0.0142 0.0015 0.7997; neighbours 1 Li at 1.77 Å, 2 Ni at 1.85–1.95 Å, 1 Cr at 1.91 Å
O ×1 at 0.3496 0.1784 0.5916; neighbours 1 Te at 1.93 Å, 1 Li at 2.00 Å, 1 Cr at 2.06 Å, 1 Ni at 2.12 Å
O ×1 at 0.9634 0.4738 0.3504; neighbours 1 Li at 1.93 Å, 1 Te at 1.95 Å, 1 Cr at 1.99 Å, 1 Ni at 2.08 Å
O ×1 at 0.5135 0.4755 0.3529; neighbours 1 Li at 1.95 Å, 1 Te at 1.95 Å, 1 Cr at 2.00 Å, 1 Ni at 2.09 Å
O ×1 at 0.1709 0.3447 0.0946; neighbours 1 Te at 1.96 Å, 1 Li at 2.05 Å, 2 Cr at 2.06 Å
O ×1 at 0.8403 0.6656 0.5897; neighbours 1 Te at 1.91 Å, 1 Li at 1.94 Å, 2 Ni at 2.01–2.09 Å
O ×1 at 0.4733 0.5113 0.8525; neighbours 1 Li at 1.93 Å, 1 Te at 1.95 Å, 1 Cr at 1.99 Å, 1 Ni at 2.10 Å
O ×1 at 0.0312 0.5051 0.8503; neighbours 1 Te at 1.96 Å, 1 Li at 1.96 Å, 1 Cr at 2.01 Å, 1 Ni at 2.11 Å
O ×1 at 0.3200 0.6622 0.6116; neighbours 2 Ni at 1.85–1.95 Å, 1 Cr at 1.90 Å, 1 Li at 1.91 Å
O ×1 at 0.6592 0.8372 0.0885; neighbours 1 Te at 1.91 Å, 1 Li at 1.97 Å, 1 Cr at 2.05 Å, 1 Ni at 2.11 Å
O ×1 at 0.4681 0.9584 0.8492; neighbours 1 Li at 1.94 Å, 1 Te at 1.95 Å, 2 Ni at 1.98–2.07 Å
O ×1 at 0.1734 0.8338 0.0911; neighbours 1 Te at 1.91 Å, 1 Li at 1.95 Å, 1 Cr at 2.06 Å, 1 Ni at 2.09 Å
Volume 277.3 Å³ per formula unit, formation energy -1.806 eV/atom

---

Li4Ni2Cr3Ti3O16
Space group Cm (No. 8), 56 atoms in the conventional cell
Cell: a = 10.011 Å, b = 5.779 Å, c = 9.534 Å, β = 90.03 °
Li ×2 at 0.1664 0.5000 0.8933; neighbours 4 O at 1.92–1.99 Å
Li ×2 at 0.4951 0.5000 0.9952; neighbours 4 O at 1.74–1.92 Å
Li ×2 at 0.4909 0.5000 0.4973; neighbours 4 O at 1.75–1.93 Å
Li ×2 at 0.3367 0.0000 0.3966; neighbours 4 O at 1.91–1.96 Å
Ti ×4 at 0.0932 0.2527 0.2205; neighbours 6 O at 1.86–2.10 Å, 1 Ti at 2.86 Å
Ti ×2 at 0.1766 0.0000 0.7261; neighbours 6 O at 1.86–2.10 Å
Cr ×2 at 0.3375 0.5000 0.2042; neighbours 6 O at 1.81–2.00 Å
Cr ×4 at 0.4212 0.7533 0.7086; neighbours 6 O at 1.82–2.00 Å
Ni ×2 at 0.1645 0.5000 0.4892; neighbours 6 O at 2.06–2.12 Å
Ni ×2 at 0.3309 0.0000 0.9874; neighbours 6 O at 2.05–2.12 Å
O ×4 at 0.0733 0.2439 0.6046; neighbours 1 Cr at 1.82 Å, 1 Li at 1.93 Å, 1 Ni at 2.06 Å, 1 Ti at 2.10 Å
O ×2 at 0.0165 0.5000 0.3303; neighbours 1 Li at 1.91 Å, 2 Ti at 1.93 Å, 1 Ni at 2.12 Å
O ×2 at 0.1651 0.5000 0.1024; neighbours 2 Ti at 1.96 Å, 1 Cr at 1.98 Å, 1 Li at 1.99 Å
O ×2 at 0.0015 0.0000 0.3143; neighbours 1 Li at 1.75 Å, 2 Ti at 1.94 Å, 1 Cr at 1.95 Å
O ×2 at 0.0019 0.0000 0.8125; neighbours 1 Li at 1.74 Å, 1 Ti at 1.93 Å, 2 Cr at 1.94 Å
O ×4 at 0.2447 0.2782 0.3328; neighbours 1 Ti at 1.86 Å, 1 Li at 1.95 Å, 1 Cr at 2.00 Å, 1 Ni at 2.12 Å
O ×2 at 0.1574 0.0000 0.1025; neighbours 1 Li at 1.92 Å, 2 Ti at 1.95 Å, 1 Ni at 2.05 Å
O ×2 at 0.3372 0.5000 0.6139; neighbours 1 Li at 1.90 Å, 2 Cr at 1.91 Å, 1 Ni at 2.10 Å
O ×4 at 0.2597 0.7712 0.8315; neighbours 1 Ti at 1.86 Å, 1 Li at 1.92 Å, 1 Cr at 2.00 Å, 1 Ni at 2.11 Å
O ×2 at 0.3318 0.0000 0.6024; neighbours 1 Ti at 1.95 Å, 1 Li at 1.96 Å, 2 Cr at 1.96 Å
O ×4 at 0.4137 0.7366 0.1080; neighbours 1 Cr at 1.81 Å, 1 Li at 1.92 Å, 1 Ni at 2.08 Å, 1 Ti at 2.10 Å
O ×2 at 0.4785 0.0000 0.8278; neighbours 2 Cr at 1.91 Å, 1 Li at 1.98 Å, 1 Ni at 2.12 Å
Volume 275.8 Å³ per formula unit, formation energy -2.380 eV/atom